Crystal structure (calculated, ±0.7 kcal/mol per atom)

SiO2
Space group P-31c (No. 163), 36 atoms in the conventional cell
Cell: a = 8.178 Å, c = 7.439 Å
Si ×12 at 0.7102 0.6497 0.5729; neighbours 4 O at 1.60–1.66 Å
O ×12 at 0.3074 0.1640 0.4114; neighbours 2 Si at 1.60 Å
O ×6 at 0.6001 0.8000 0.2500; neighbours 2 Si at 1.66 Å
O ×6 at 0.0000 0.5000 0.0000; neighbours 2 Si at 1.63 Å
Volume 35.9 Å³ per formula unit, formation energy -204 kcal/mol

Crystal structure (±0.03 eV/atom)

### SiO2
Space group Fmmm (No. 69), 216 atoms in the conventional cell
Cell: a = 13.475 Å, b = 17.636 Å, c = 17.873 Å
Si ×32 at 0.6141 0.1239 0.8074; neighbours 4 O at 1.60–1.62 Å
Si ×16 at 0.8881 0.0000 0.8179; neighbours 4 O at 1.60 Å
Si ×16 at 0.1978 0.0000 0.5887; neighbours 4 O at 1.59–1.61 Å
Si ×8 at 0.2500 0.7500 0.7500; neighbours 4 O at 1.61 Å
O ×32 at 0.3180 0.1983 0.8033; neighbours 2 Si at 1.60 Å
O ×32 at 0.3565 0.9255 0.8795; neighbours 2 Si at 1.61 Å
O ×32 at 0.1309 0.9256 0.7676; neighbours 2 Si at 1.61 Å
O ×16 at 0.0000 0.8509 0.6863; neighbours 2 Si at 1.60 Å
O ×8 at 0.5000 0.0000 0.6509; neighbours 2 Si at 1.61 Å
O ×16 at 0.6870 0.0000 0.6129; neighbours 2 Si at 1.60 Å
O ×8 at 0.6903 0.0000 0.0000; neighbours 2 Si at 1.59 Å
Volume 59.0 Å³ per formula unit, formation energy -3.152 eV/atom